Relaxed crystal structures (calculated, from a machine-learned potential, ±0.05 eV per atom)

LiFeAsO4
Space group Pnma (No. 62), 28 atoms in the conventional cell
Cell: a = 10.523 Å, b = 6.043 Å, c = 4.839 Å
Li ×4 at 0.0000 0.5000 0.5000; neighbours 6 O at 2.10–2.25 Å
Fe ×4 at 0.2226 0.7500 0.0154; neighbours 6 O at 2.05–2.25 Å
As ×4 at 0.0935 0.2500 0.0673; neighbours 4 O at 1.67–1.70 Å
O ×4 at 0.0937 0.2500 0.7226; neighbours 1 As at 1.67 Å, 2 Li at 2.10 Å, 1 Fe at 2.18 Å
O ×4 at 0.4475 0.2500 0.2896; neighbours 1 As at 1.69 Å, 1 Fe at 2.10 Å, 2 Li at 2.13 Å
O ×8 at 0.1691 0.4668 0.2189; neighbours 1 As at 1.70 Å, 2 Fe at 2.05–2.25 Å, 1 Li at 2.25 Å
Volume 76.9 Å³ per formula unit, formation energy −12.67 eV per formula unit

---

NaZn4As3
Space group R-3m (No. 166), 24 atoms in the conventional cell
Cell: a = 4.138 Å, c = 32.598 Å
Na ×3 at 0.3333 0.6667 0.1667; neighbours 6 As at 3.06 Å, 6 Zn at 3.42 Å, 6 Na at 4.14 Å
Zn ×6 at 0.6667 0.3333 0.2418; neighbours 4 As at 2.45–2.98 Å, 3 Na at 3.42 Å
Zn ×6 at 0.6667 0.3333 0.0328; neighbours 4 As at 2.45–2.62 Å
As ×6 at 0.6667 0.3333 0.1079; neighbours 4 Zn at 2.45 Å, 3 Na at 3.06 Å
As ×3 at 0.0000 0.0000 0.0000; neighbours 8 Zn at 2.62–2.98 Å
Volume 161.1 Å³ per formula unit, formation energy −2.89 eV per formula unit

---

Y3Co2
Space group Pnnm (No. 58), 20 atoms in the conventional cell
Cell: a = 9.279 Å, b = 12.173 Å, c = 3.975 Å
Y ×4 at 0.9286 0.8647 0.0000; neighbours 7 Co at 2.90–3.15 Å, 10 Y at 3.45–3.98 Å
Y ×4 at 0.1259 0.6138 0.0000; neighbours 3 Co at 2.77–2.95 Å, 11 Y at 3.45–3.98 Å
Y ×4 at 0.8096 0.6262 0.5000; neighbours 5 Co at 2.82–3.54 Å, 12 Y at 3.54–4.68 Å
Co ×4 at 0.3602 0.2716 0.0000; neighbours 1 Co at 2.37 Å, 8 Y at 2.77–3.54 Å
Co ×4 at 0.1222 0.9658 0.5000; neighbours 2 Co at 2.37–2.42 Å, 7 Y at 2.87–2.95 Å
Volume 112.3 Å³ per formula unit, formation energy −0.85 eV per formula unit

---

BaSrI4
Space group P4/mmm (No. 123), 6 atoms in the conventional cell
Cell: a = 5.690 Å, c = 8.077 Å
Ba ×1 at 0.0000 0.0000 0.0000; neighbours 8 I at 3.52 Å
Sr ×1 at 0.5000 0.5000 0.5000; neighbours 8 I at 3.45 Å
I ×4 at 0.5000 0.0000 0.2576; neighbours 2 Sr at 3.45 Å, 2 Ba at 3.52 Å
Volume 261.5 Å³ per formula unit, formation energy −11.99 eV per formula unit

---

Li2VO2F
Space group C2/m (No. 12), 24 atoms in the conventional cell
Cell: a = 12.760 Å, b = 2.878 Å, c = 5.798 Å, β = 103.17 °
Li ×2 at 0.0000 0.0000 0.5000; neighbours 2 O at 2.03 Å, 4 F at 2.05 Å
Li ×2 at 0.0000 0.0000 0.0000; neighbours 4 F at 2.03 Å, 2 O at 2.07 Å
Li ×4 at 0.6673 0.0000 0.3452; neighbours 5 O at 2.07–2.15 Å, 1 F at 2.10 Å
V ×4 at 0.8303 0.5000 0.1707; neighbours 5 O at 1.95–2.04 Å, 1 F at 2.09 Å
O ×4 at 0.1628 0.0000 0.5989; neighbours 2 V at 1.95 Å, 4 Li at 2.03–2.12 Å
O ×4 at 0.1666 0.0000 0.0699; neighbours 3 V at 2.01–2.04 Å, 3 Li at 2.07–2.15 Å
F ×4 at 0.0017 0.5000 0.7532; neighbours 5 Li at 2.03–2.10 Å, 1 V at 2.09 Å
Volume 51.8 Å³ per formula unit, formation energy −16.13 eV per formula unit

---

KH2PO4
Space group P2_1 (No. 4), 32 atoms in the conventional cell
Cell: a = 6.084 Å, b = 4.483 Å, c = 14.105 Å, β = 92.09 °
K ×2 at 0.2330 0.4989 0.1190; neighbours 8 O at 2.70–3.30 Å
K ×2 at 0.7706 0.5003 0.3790; neighbours 8 O at 2.63–3.24 Å
P ×2 at 0.2483 0.4548 0.8778; neighbours 4 O at 1.50–1.58 Å
P ×2 at 0.7236 0.5262 0.6200; neighbours 4 O at 1.50–1.58 Å
H ×2 at 0.9679 0.5346 0.7375; neighbours 1 O at 1.01 Å
H ×2 at 0.2649 0.0048 0.9409; neighbours 1 O at 1.01 Å
H ×2 at 0.7341 0.9862 0.5591; neighbours 1 O at 1.01 Å
H ×2 at 0.4832 0.5116 0.7649; neighbours 1 O at 1.02 Å
O ×2 at 0.3489 0.2911 0.4469; neighbours 1 H at 1.01 Å, 1 P at 1.57 Å, 2 K at 2.90–2.93 Å
O ×2 at 0.6566 0.7026 0.0542; neighbours 1 H at 1.01 Å, 1 P at 1.58 Å, 2 K at 2.88–2.91 Å
O ×2 at 0.1165 0.1828 0.3041; neighbours 1 H at 1.01 Å, 1 P at 1.58 Å, 2 K at 2.78–3.08 Å
O ×2 at 0.9016 0.8170 0.1975; neighbours 1 P at 1.51 Å, 2 K at 2.74–3.06 Å
O ×2 at 0.1539 0.7948 0.4344; neighbours 1 P at 1.50 Å, 2 K at 2.77–2.81 Å
O ×2 at 0.8511 0.1959 0.0634; neighbours 1 P at 1.50 Å, 2 K at 2.75–2.78 Å
O ×2 at 0.4773 0.9104 0.3327; neighbours 1 P at 1.51 Å, 2 K at 2.63–3.24 Å
O ×2 at 0.5406 0.0881 0.1681; neighbours 1 H at 1.02 Å, 1 P at 1.58 Å, 2 K at 2.70–3.30 Å
Volume 96.1 Å³ per formula unit, formation energy −16.41 eV per formula unit

---

Ba3EuB9O18
Space group P6_3/m (No. 176), 62 atoms in the conventional cell
Cell: a = 7.191 Å, c = 16.890 Å
Ba ×4 at 0.6667 0.3333 0.8685; neighbours 9 O at 2.70–2.99 Å
Ba ×2 at 0.0000 0.0000 0.7500; neighbours 12 O at 2.73–3.32 Å
Eu ×2 at 0.0000 0.0000 0.0000; neighbours 6 O at 2.31 Å
B ×12 at 0.5494 0.8378 0.9157; neighbours 3 O at 1.32–1.40 Å
B ×6 at 0.5055 0.6218 0.7500; neighbours 3 O at 1.32–1.41 Å
O ×6 at 0.5425 0.8332 0.7500; neighbours 2 B at 1.40 Å, 1 Ba at 2.88 Å
O ×6 at 0.9182 0.3317 0.7500; neighbours 1 B at 1.32 Å, 3 Ba at 2.70–2.73 Å
O ×12 at 0.7489 0.0009 0.9147; neighbours 1 B at 1.32 Å, 1 Eu at 2.31 Å, 2 Ba at 2.84–3.32 Å
O ×12 at 0.4995 0.6233 0.9170; neighbours 2 B at 1.40 Å, 1 Ba at 2.99 Å
Volume 378.2 Å³ per formula unit, formation energy −93.37 eV per formula unit

---

CaTiGe2O6
Space group C2/c (No. 15), 40 atoms in the conventional cell
Cell: a = 10.756 Å, b = 8.616 Å, c = 5.228 Å, β = 103.01 °
Ca ×4 at 0.0000 0.6621 0.2500; neighbours 8 O at 2.30–2.62 Å
Ti ×4 at 0.0000 0.0963 0.2500; neighbours 6 O at 1.82–2.14 Å
Ge ×8 at 0.7770 0.3714 0.1417; neighbours 4 O at 1.82–1.90 Å, 1 Ge at 2.55 Å
O ×8 at 0.8453 0.5140 0.4139; neighbours 2 Ge at 1.82–1.90 Å, 2 Ca at 2.40–2.62 Å
O ×8 at 0.8941 0.7646 0.8539; neighbours 1 Ti at 1.82 Å, 1 Ge at 1.89 Å, 1 Ca at 2.30 Å
O ×8 at 0.6045 0.4148 0.1155; neighbours 1 Ge at 1.87 Å, 2 Ti at 1.99–2.14 Å, 1 Ca at 2.62 Å
Volume 118.0 Å³ per formula unit, formation energy −24.97 eV per formula unit

---

Crystal structures of Fe3As2O16 (±3 kcal/mol)

1) P-1, 266.7 Å³ per formula unit, energy above the lowest 4.5 kcal/mol; a = 4.784 Å, b = 6.784 Å, c = 8.515 Å, α = 84.2 °, β = 76.8 °, γ = 83.9 °
   Fe: 6 O at 1.87–2.18 Å
   As: 4 O at 1.66–1.73 Å
   O: 0 to 1 As at 1.66–1.73 Å, 0 to 2 Fe at 1.87–2.18 Å, 0 to 1 O at 1.21–1.34 Å
2) P1, 279.1 Å³ per formula unit, energy above the lowest 0.0 kcal/mol; a = 4.689 Å, b = 7.784 Å, c = 8.380 Å, α = 91.3 °, β = 106.2 °, γ = 107.0 °
   Fe: 6 O at 1.84–2.34 Å
   As: 4 O at 1.66–1.72 Å
   O: 0 to 1 O at 1.21–1.33 Å, 0 to 2 Fe at 1.84–2.34 Å, 0 to 1 As at 1.66–1.72 Å

---

X2FeAs2O in P-3m1 (No. 164): X = La, Ce, Pr and Nd (±0.7 kcal/mol per atom)

compound: La2FeAs2O, Ce2FeAs2O, Pr2FeAs2O, Nd2FeAs2O
a (Å): 3.903, 3.853, 3.850, 3.833
c (Å): 8.460, 8.294, 8.280, 8.250
volume per formula unit (Å³): 111.6, 106.6, 106.3, 105.0
X–O distance (Å): 2.69, 2.62, 2.63, 2.61
formation energy from the elements (kcal/mol): -209, -212, -209, -210